# Crystal structures (calculated, from a machine-learned potential, ±0.03 eV/atom)

TlW20P4O68
Space group P1 (No. 1), 93 atoms in the conventional cell
Cell: a = 5.338 Å, b = 6.611 Å, c = 35.980 Å, α = 89.72 °, β = 89.96 °, γ = 89.96 °
Tl: neighbours 10 O at 2.61–3.04 Å
P: neighbours 4 O at 1.51–1.55 Å
W: neighbours 6 O at 1.78–2.09 Å
O: neighbours 1 to 2 W at 1.78–2.09 Å, 0 to 2 Tl at 2.61–3.04 Å, 0 to 1 P at 1.51–1.55 Å
Volume 1269.7 Å³ per formula unit, formation energy -2.217 eV/atom

TmP3O9
Space group P2_1/c (No. 14), 156 atoms in the conventional cell
Cell: a = 11.191 Å, b = 19.867 Å, c = 10.001 Å, β = 97.57 °
Tm ×4 at 0.4980 0.8223 0.0285
Tm ×4 at 0.0005 0.3460 0.4813
Tm ×2 at 0.5000 0.0000 0.5000
Tm ×2 at 0.0000 0.0000 0.5000
P ×4 at 0.7271 0.4480 0.4649
P ×4 at 0.1806 0.4598 0.3193
P ×4 at 0.6538 0.6256 0.8229
P ×4 at 0.7624 0.7277 0.0092
P ×4 at 0.8553 0.8818 0.6916
P ×4 at 0.6390 0.9331 0.8086
P ×4 at 0.3224 0.7922 0.6979
P ×4 at 0.8684 0.2223 0.6749
P ×4 at 0.7535 0.1111 0.5248
O ×4 at 0.6099 0.4127 0.4435
O ×4 at 0.8383 0.4083 0.4588
O ×4 at 0.1187 0.4869 0.1910
O ×4 at 0.1066 0.4301 0.4165
O ×4 at 0.6216 0.5743 0.9197
O ×4 at 0.5565 0.6671 0.7494
O ×4 at 0.6379 0.7406 0.0401
O ×4 at 0.8324 0.7866 0.9735
O ×4 at 0.8735 0.9319 0.5864
O ×4 at 0.9489 0.8801 0.8108
O ×4 at 0.6077 0.8952 0.9268
O ×4 at 0.5398 0.9578 0.7072
O ×4 at 0.2660 0.5161 0.3924
O ×4 at 0.2781 0.4057 0.2913
O ×4 at 0.7586 0.6731 0.8931
O ×4 at 0.8443 0.8079 0.6305
O ×4 at 0.7241 0.8880 0.7321
O ×4 at 0.7287 0.5071 0.3588
O ×4 at 0.4053 0.8064 0.8225
O ×4 at 0.3594 0.7421 0.6015
O ×4 at 0.9083 0.2577 0.5580
O ×4 at 0.9603 0.1853 0.7674
O ×4 at 0.6573 0.0656 0.5593
O ×4 at 0.8781 0.0850 0.5289
O ×4 at 0.1933 0.7743 0.7364
O ×4 at 0.7572 0.1744 0.6228
O ×4 at 0.2906 0.8609 0.6220
Volume 183.7 Å³ per formula unit, formation energy -2.849 eV/atom

Tm2P4O13
Space group C222_1 (No. 20), 76 atoms in the conventional cell
Cell: a = 6.961 Å, b = 17.146 Å, c = 8.512 Å
Tm ×8 at 0.2500 0.8533 0.3537
P ×8 at 0.2852 0.9359 0.7254
P ×8 at 0.7592 0.8409 0.5004
O ×8 at 0.7340 0.9791 0.1991
O ×4 at 0.5000 0.9104 0.7500
O ×8 at 0.7971 0.9170 0.6060
O ×8 at 0.7925 0.8830 0.8970
O ×8 at 0.5776 0.8522 0.4019
O ×8 at 0.0781 0.8423 0.1187
O ×8 at 0.2448 0.7721 0.8922
Volume 254.0 Å³ per formula unit, formation energy -3.024 eV/atom